Relaxed crystal structures (calculated, from a machine-learned potential, ±0.03 eV per atom)

Li3Co2SbO6
Space group C2/m (No. 12), 24 atoms in the conventional cell
Cell: a = 12.634 Å, b = 3.038 Å, c = 6.172 Å, β = 103.50 °
Li ×2; neighbours 6 O at 1.98–2.31 Å
Li ×4; neighbours 6 O at 2.04–2.42 Å
Co ×4; neighbours 6 O at 2.04–2.21 Å
Sb ×2; neighbours 6 O at 1.92–2.03 Å
O ×4; neighbours 1 Sb at 1.92 Å, 3 Li at 2.08–2.42 Å, 2 Co at 2.18 Å
O ×4; neighbours 3 Li at 1.98–2.04 Å, 3 Co at 2.04–2.07 Å
O ×4; neighbours 2 Sb at 2.03 Å, 3 Li at 2.13–2.31 Å, 1 Co at 2.21 Å
Volume 115.2 Å³ per formula unit, formation energy -20.89 eV per formula unit

Li4Co3Sb5O16
Space group Cm (No. 8), 112 atoms in the conventional cell
Cell: a = 23.126 Å, b = 6.075 Å, c = 10.634 Å, β = 117.19 °
Li ×2; neighbours 4 O at 1.98–2.04 Å
Li ×2; neighbours 4 O at 1.93–2.06 Å
Li ×2; neighbours 4 O at 1.78–2.11 Å
Li ×2; neighbours 4 O at 1.77–2.00 Å
Li ×2; neighbours 4 O at 1.94–2.16 Å
Li ×2; neighbours 4 O at 1.97–2.08 Å
Li ×2; neighbours 4 O at 1.95–2.33 Å
Li ×2; neighbours 3 O at 1.87–1.94 Å
Co ×2; neighbours 6 O at 2.01–2.18 Å
Co ×2; neighbours 6 O at 2.04–2.29 Å
Co ×4; neighbours 6 O at 2.06–2.18 Å
Co ×4; neighbours 6 O at 2.02–2.29 Å
Sb ×2; neighbours 3 O at 1.97–2.09 Å
Sb ×2; neighbours 3 O at 1.94–2.06 Å
Sb ×2; neighbours 6 O at 1.96–2.01 Å
Sb ×2; neighbours 6 O at 1.92–2.06 Å
Sb ×2; neighbours 5 O at 1.98–2.39 Å
Sb ×2; neighbours 6 O at 1.95–2.07 Å
Sb ×4; neighbours 6 O at 1.91–2.14 Å
Sb ×4; neighbours 6 O at 1.91–2.07 Å
O ×2; neighbours 1 Li at 1.94 Å, 2 Sb at 1.99 Å
O ×2; neighbours 2 Sb at 1.99 Å, 1 Li at 2.09 Å
O ×2; neighbours 2 Sb at 2.02 Å, 1 Li at 2.02 Å, 1 Co at 2.09 Å
O ×2; neighbours 2 Sb at 2.01 Å, 1 Li at 2.03 Å, 1 Co at 2.29 Å
O ×2; neighbours 1 Li at 1.97 Å, 2 Sb at 2.02 Å, 1 Co at 2.27 Å
O ×2; neighbours 1 Li at 1.99 Å, 2 Sb at 2.06 Å, 1 Co at 2.10 Å
O ×2; neighbours 1 Li at 1.77 Å, 1 Sb at 1.96 Å, 2 Co at 2.02 Å
O ×2; neighbours 1 Li at 1.78 Å, 1 Sb at 1.92 Å, 2 Co at 2.06 Å
O ×2; neighbours 3 Sb at 2.07–2.14 Å, 1 Li at 2.11 Å
O ×2; neighbours 1 Li at 1.90 Å, 2 Sb at 1.97 Å
O ×2; neighbours 1 Li at 1.94 Å, 1 Sb at 1.97 Å, 2 Co at 2.10 Å
O ×2; neighbours 1 Sb at 1.94 Å, 1 Li at 1.97 Å, 2 Co at 2.12 Å
O ×2; neighbours 1 Sb at 1.97 Å, 2 Co at 2.08 Å, 1 Li at 2.33 Å
O ×2; neighbours 1 Sb at 1.92 Å, 2 Co at 2.02 Å
O ×2; neighbours 1 Li at 1.93 Å, 1 Sb at 1.98 Å, 2 Co at 2.11 Å
O ×2; neighbours 1 Sb at 1.95 Å, 1 Li at 1.98 Å, 2 Co at 2.12 Å
O ×4; neighbours 2 Sb at 2.01–2.09 Å, 1 Li at 2.08 Å, 1 Co at 2.15 Å
O ×4; neighbours 2 Sb at 2.02–2.06 Å, 1 Li at 2.16 Å, 1 Co at 2.18 Å
O ×4; neighbours 1 Sb at 1.91 Å, 1 Li at 1.95 Å, 1 Co at 2.01 Å
O ×4; neighbours 1 Li at 1.87 Å, 1 Sb at 1.91 Å, 1 Co at 2.04 Å
O ×4; neighbours 2 Sb at 2.00–2.16 Å, 1 Li at 2.04 Å, 1 Co at 2.16 Å
O ×4; neighbours 2 Sb at 2.03–2.06 Å, 1 Li at 2.06 Å, 1 Co at 2.29 Å
O ×4; neighbours 1 Li at 2.00 Å, 2 Sb at 2.01–2.07 Å, 1 Co at 2.18 Å
O ×4; neighbours 1 Li at 1.87 Å, 2 Sb at 1.91–2.39 Å, 1 Co at 2.09 Å
Volume 332.2 Å³ per formula unit, formation energy -47.20 eV per formula unit